# Lowest-energy products of mixtures of solids, 0 K (calculated)

SiI4 + 2 Cd → Si + 2 CdI2
Formation energies (kJ/mol): SiI4 -206.9; Cd 0.0; Si 0.0; CdI2 -205.5.
ΔE = 1×(0.0) + 2×(-205.5) − 1×(-206.9) − 2×(0.0) ≈ -204 ± 13 kJ/mol

PuTe2 + 2 Eu → Pu + 2 EuTe
Formation energies (kJ/mol): PuTe2 -371; Eu 0; Pu 0; EuTe -386.
ΔE = 1×(0) + 2×(-386) − 1×(-371) − 2×(0) = -401 ± 18 kJ/mol

TiCl4 + HgCl2: no products of lower energy found

3 SnCl2 + 9 PCl5 → 3 PCl3 + SnP4Cl24 + 2 SnPCl9
Formation energies (kJ/mol): SnCl2 -333.95; PCl5 -437.40; PCl3 -319.32; SnP4Cl24 -2386.84; SnPCl9 -1043.72.
ΔE = 3×(-319.32) + 1×(-2386.84) + 2×(-1043.72) − 3×(-333.95) − 9×(-437.40) ≈ -494 ± 30 kJ/mol

TcS2 + Os: no products of lower energy found

NiS + Cd → Ni + CdS
Formation energies (kJ/mol): NiS -92; Cd 0; Ni 0; CdS -155.
ΔE = 1×(0) + 1×(-155) − 1×(-92) − 1×(0) = -63 ± 10 kJ/mol

* * *

3 SiI4 + 10 Pt -> 4 PtI3 + 3 Pt2Si   -30 ± 11 kcal/mol
YCl3 + HoCl3: no products of lower energy found
NbF5 + YbF3: no products of lower energy found